# Polymorphs of RuRh3 (computed, ±7 meV/atom)

A) P6_3/mmc, 54.3 Å³ per formula unit, energy above the lowest 5 meV/atom
   Ru: 12 Rh at 2.66–2.69 Å
   Rh: 4 Ru at 2.66–2.69 Å, 8 Rh at 2.67–2.70 Å

B) Pm-3m, 54.2 Å³ per formula unit, energy above the lowest 0 meV/atom
   Ru: 12 Rh at 2.68 Å
   Rh: 4 Ru at 2.68 Å, 8 Rh at 2.68 Å